# Isostructural LiMnAO4, A = V, Cr, Fe and Cu, Imma (No. 74) (computed, from a machine-learned potential, ±0.7 kcal/mol per atom)

compound: LiMnVO4, LiMnCrO4, LiMnFeO4, LiMnCuO4
a (Å): 5.706, 5.712, 5.719, 5.691
b (Å): 5.797, 5.820, 5.869, 5.794
c (Å): 8.346, 8.164, 8.277, 8.161
A–O distance (Å): 1.96, 1.97, 1.99, 1.96
formation energy from the elements (kcal/mol): -372, -360, -315, -246

# Isostructural LiDy2M, M = Al, Ga and In, Fm-3m (No. 225) (±0.05 eV/atom)

compound,a (Å),volume per formula unit (Å³),energy of formation (eV/atom)
LiDy2Al,7.227,94.4,-0.237
LiDy2Ga,7.131,90.7,-0.355
LiDy2In,7.391,100.9,-0.324

# Isostructural LiL2Os, L = La, Pr, Nd, Pm and Sm, Fm-3m (No. 225) (±1.2 kcal/mol per atom)

compound: LiLa2Os, LiPr2Os, LiNd2Os, LiPm2Os, LiSm2Os
a (Å): 7.244, 7.092, 7.056, 7.021, 6.989
energy of formation (kcal/mol): 4, −4, −6, −8, −9

# Isostructural LiJS2, J = Pr, Nd, Eu and Dy, P4/mmm (No. 123) (±0.7 kcal/mol per atom)

compound  a (Å)  c (Å)  J–S distance (Å)  energy of formation (kcal/mol)
LiPrS2    4.025  5.440  2.72              -184
LiNdS2    3.999  5.413  2.71              -185
LiEuS2    3.952  5.338  2.67              -164
LiDyS2    3.893  5.266  2.63              -189

# Isostructural LiXSe2, X = Gd, Tb, Dy, Ho and Er, R-3m (No. 166) (±0.03 eV per atom)

compound  a (Å)  c (Å)   volume per formula unit (Å³)  formation energy (eV per formula unit)
LiGdSe2   4.066  19.273  92.0                          -7.70
LiTbSe2   4.047  19.257  91.0                          -7.76
LiDySe2   4.046  19.181  90.7                          -7.82
LiHoSe2   4.034  19.165  90.0                          -7.83
LiErSe2   4.017  19.153  89.2                          -7.86

# Isostructural LiTW2O8, T = Tb, Dy, Er and Lu, P2/c (No. 13) (±3 kJ/mol per atom)

compound  a (Å)  b (Å)  c (Å)   β (°)  volume per formula unit (Å³)  energy of formation (kJ/mol)
LiTbW2O8  4.980  5.775  10.819  112.3  143.9                         -3122
LiDyW2O8  4.971  5.780  10.814  112.7  143.3                         -3132
LiErW2O8  4.961  5.785  10.798  113.4  142.2                         -3142
LiLuW2O8  4.944  5.812  10.783  114.7  140.8                         -3132